## Relaxed crystal structures (computed, machine-learned potential, ±0.05 eV/atom)

Tl5TiF9
Space group Pmc2_1 (No. 26), 30 atoms in the conventional cell
Cell: a = 7.775 Å, b = 10.925 Å, c = 6.675 Å
Ti ×2 at 0.0000 0.7491 0.4965; neighbours 6 F at 1.85–1.88 Å
Tl ×4 at 0.7349 0.5773 0.0370; neighbours 5 F at 2.59–3.01 Å
Tl ×2 at 0.5000 0.7649 0.4470; neighbours 4 F at 2.66–2.76 Å
Tl ×4 at 0.2663 0.0842 0.4559; neighbours 4 F at 2.62–2.81 Å
F ×2 at 0.0000 0.0979 0.1168; neighbours 1 Ti at 1.85 Å
F ×4 at 0.1738 0.3028 0.1695; neighbours 1 Ti at 1.87 Å, 1 Tl at 2.87 Å
F ×2 at 0.5000 0.0032 0.2055; neighbours 4 Tl at 2.62–2.64 Å
F ×2 at 0.5000 0.5325 0.3280; neighbours 5 Tl at 2.59–2.71 Å
F ×4 at 0.8301 0.8017 0.3163; neighbours 1 Ti at 1.88 Å, 2 Tl at 2.74–2.81 Å
F ×2 at 0.0000 0.5963 0.3734; neighbours 1 Ti at 1.86 Å, 2 Tl at 3.01 Å
F ×2 at 0.5000 0.2519 0.5351; neighbours 5 Tl at 2.61–2.76 Å
Volume 283.5 Å³ per formula unit, formation energy -2.368 eV/atom

Rh3Si
Space group I4/mmm (No. 139), 8 atoms in the conventional cell
Cell: a = 3.812 Å, c = 7.229 Å
Si ×2 at 0.5000 0.5000 0.5000; neighbours 12 Rh at 2.63–2.70 Å
Rh ×4 at 0.5000 0.0000 0.7500; neighbours 4 Si at 2.63 Å, 8 Rh at 2.63–2.70 Å
Rh ×2 at 0.5000 0.5000 0.0000; neighbours 8 Rh at 2.63 Å, 4 Si at 2.70 Å
Volume 52.5 Å³ per formula unit, formation energy -0.346 eV/atom
Same arrangement of atoms: LiHg3, CsRb3, Ni3Pt, Zn3Si

LaSn
Space group Cmcm (No. 63), 8 atoms in the conventional cell
Cell: a = 4.749 Å, b = 11.883 Å, c = 4.406 Å
La ×4 at 0.0000 0.1372 0.2500; neighbours 7 Sn at 3.30–3.55 Å, 10 La at 3.94–4.75 Å
Sn ×4 at 0.0000 0.4148 0.2500; neighbours 2 Sn at 2.99 Å, 7 La at 3.30–3.55 Å
Volume 62.2 Å³ per formula unit, formation energy -0.959 eV/atom


## Tl2Ba2MgTi3O10 polymorphs (±7 meV/atom)

A) P1, 260.0 Å³ per formula unit, energy above the lowest 0 meV/atom
   Ba: 9 to 10 O at 2.63–3.07 Å
   Mg: 3 O at 1.94–2.02 Å
   Ti: 6 O at 1.75–2.28 Å
   Tl: 3 O at 2.17–2.67 Å
   O: 0 to 3 Ti at 1.75–2.28 Å, 0 to 4 Ba at 2.63–3.07 Å, 0 to 3 Tl at 2.17–2.67 Å, 0 to 2 Mg at 1.94–2.02 Å

B) P1, 262.9 Å³ per formula unit, energy above the lowest 16 meV/atom
   Ba: 9 to 10 O at 2.62–3.56 Å
   Mg: 3 O at 1.96–2.04 Å
   Ti: 6 O at 1.74–2.32 Å
   Tl: 3 O at 2.23–3.13 Å
   O: 0 to 3 Ti at 1.74–2.32 Å, 0 to 4 Ba at 2.62–3.56 Å, 0 to 3 Tl at 2.23–3.13 Å, 0 to 2 Mg at 1.96–2.04 Å


## Relaxed crystal structure (±3 kJ/mol per atom)

Tl3VF6
Space group Fm-3m (No. 225), 40 atoms in the conventional cell
Cell: a = 9.020 Å
Tl ×8
Tl ×4; neighbours 6 F at 2.58 Å
V ×4; neighbours 6 F at 1.93 Å
F ×24; neighbours 1 V at 1.93 Å, 1 Tl at 2.58 Å
Volume 183.5 Å³ per formula unit, formation energy -2225 kJ/mol


## Isostructural A2TlVF6, A = K, Rb and Cs, Fm-3m (No. 225) (±0.03 eV per atom)

compound: K2TlVF6, Rb2TlVF6, Cs2TlVF6
a (Å): 8.988, 9.043, 9.161
energy of formation (eV per formula unit): -28.07, -28.54, -29.05